Relaxed crystal structures (calculated, machine-learned potential, ±3 kJ/mol per atom)

CaFe3O5
Space group Cmcm (No. 63), 36 atoms in the conventional cell
Cell: a = 3.001 Å, b = 10.010 Å, c = 12.554 Å
Ca ×4 at 0.5000 0.0207 0.7500; neighbours 8 O at 2.29–2.80 Å
Fe ×4 at 0.5000 0.5000 0.5000; neighbours 6 O at 1.96–2.21 Å
Fe ×8 at 0.0000 0.2668 0.8900; neighbours 6 O at 1.91–2.20 Å
O ×8 at 0.5000 0.4027 0.6356; neighbours 3 Fe at 1.96–2.05 Å, 2 Ca at 2.39 Å
O ×8 at 0.5000 0.1481 0.9483; neighbours 5 Fe at 2.05–2.21 Å, 1 Ca at 2.80 Å
O ×4 at 0.0000 0.1930 0.7500; neighbours 2 Fe at 1.91 Å, 2 Ca at 2.29 Å
Volume 94.3 Å³ per formula unit, formation energy -1773 kJ/mol

---

CaFe2O4
Space group Cm (No. 8), 112 atoms in the conventional cell
Cell: a = 10.803 Å, b = 6.138 Å, c = 20.333 Å, β = 101.11 °
Ca ×2 at 0.6493 0.0000 0.9737; neighbours 4 O at 2.14–2.21 Å
Ca ×2 at 0.6257 0.5000 0.8741; neighbours 6 O at 2.22–2.26 Å
Ca ×2 at 0.4058 0.5000 0.7144; neighbours 4 O at 2.14–2.19 Å
Ca ×2 at 0.3771 0.0000 0.6233; neighbours 6 O at 2.19–2.29 Å
Ca ×2 at 0.6253 0.0000 0.3749; neighbours 6 O at 2.24–2.28 Å
Ca ×2 at 0.5069 0.0000 0.5022; neighbours 6 O at 2.24–2.31 Å
Ca ×2 at 0.3747 0.5000 0.1262; neighbours 6 O at 2.21–2.27 Å
Ca ×2 at 0.2459 0.5000 0.2490; neighbours 6 O at 2.24–2.30 Å
Fe ×4 at 0.8759 0.7592 0.8746; neighbours 6 O at 1.93–2.20 Å
Fe ×2 at 0.7545 0.5000 0.7481; neighbours 6 O at 1.93–2.14 Å
Fe ×2 at 0.6501 0.5000 0.4641; neighbours 4 O at 1.88–1.99 Å
Fe ×4 at 0.6317 0.2579 0.6257; neighbours 6 O at 1.92–2.14 Å
Fe ×2 at 0.6040 0.0000 0.7795; neighbours 4 O at 1.90–2.05 Å
Fe ×2 at 0.3941 0.0000 0.2182; neighbours 4 O at 1.86–1.95 Å
Fe ×4 at 0.3756 0.7511 0.3756; neighbours 6 O at 1.99–2.13 Å
Fe ×2 at 0.3565 0.5000 0.5335; neighbours 4 O at 1.87–1.98 Å
Fe ×4 at 0.1214 0.7542 0.1262; neighbours 6 O at 1.92–2.18 Å
Fe ×2 at 0.6009 0.5000 0.2854; neighbours 4 O at 1.87–1.99 Å
Fe ×2 at 0.9945 0.0000 0.9957; neighbours 6 O at 1.94–2.14 Å
Fe ×2 at 0.3499 0.0000 0.0304; neighbours 4 O at 1.90–2.09 Å
O ×4 at 0.5352 0.7244 0.9362; neighbours 2 Fe at 1.93 Å, 2 Ca at 2.14–2.22 Å
O ×2 at 0.4238 0.5000 0.8228; neighbours 2 Fe at 1.94 Å, 2 Ca at 2.18–2.23 Å
O ×2 at 0.8243 0.0000 0.9325; neighbours 3 Fe at 2.03 Å, 1 Ca at 2.21 Å
O ×2 at 0.4358 0.0000 0.8125; neighbours 4 Fe at 2.05–2.20 Å
O ×4 at 0.7902 0.7194 0.6866; neighbours 2 Fe at 1.92 Å, 2 Ca at 2.14–2.19 Å
O ×4 at 0.7017 0.7469 0.8095; neighbours 3 Fe at 1.91–2.11 Å, 1 Ca at 2.26 Å
O ×2 at 0.6792 0.5000 0.5599; neighbours 3 Fe at 1.91–2.13 Å, 1 Ca at 2.27 Å
O ×2 at 0.8245 0.5000 0.9351; neighbours 3 Fe at 1.90–2.15 Å, 1 Ca at 2.26 Å
O ×2 at 0.5887 0.5000 0.6826; neighbours 3 Fe at 1.99–2.02 Å, 1 Ca at 2.19 Å
O ×4 at 0.5474 0.2613 0.4322; neighbours 2 Fe at 1.88–1.99 Å, 2 Ca at 2.24 Å
O ×2 at 0.7025 0.0000 0.5725; neighbours 3 Fe at 1.98–2.14 Å, 1 Ca at 2.31 Å
O ×4 at 0.4581 0.2670 0.5700; neighbours 2 Fe at 1.87–2.00 Å, 2 Ca at 2.23–2.27 Å
O ×2 at 0.4243 0.0000 0.3161; neighbours 3 Fe at 1.95–2.08 Å, 1 Ca at 2.27 Å
O ×2 at 0.5783 0.0000 0.6845; neighbours 3 Fe at 1.90–2.13 Å, 1 Ca at 2.29 Å
O ×2 at 0.3130 0.0000 0.4325; neighbours 3 Fe at 1.99–2.11 Å, 1 Ca at 2.29 Å
O ×2 at 0.4398 0.5000 0.3177; neighbours 3 Fe at 1.97–2.13 Å, 1 Ca at 2.28 Å
O ×4 at 0.2934 0.7668 0.1819; neighbours 2 Fe at 1.86–1.98 Å, 2 Ca at 2.25 Å
O ×4 at 0.2030 0.7629 0.3180; neighbours 2 Fe at 1.87–2.00 Å, 2 Ca at 2.24 Å
O ×2 at 0.1705 0.5000 0.0827; neighbours 2 Fe at 1.92 Å, 2 Ca at 2.18–2.21 Å
O ×2 at 0.3258 0.5000 0.4357; neighbours 3 Fe at 1.95–2.10 Å, 1 Ca at 2.28 Å
O ×2 at 0.5472 0.0000 0.1828; neighbours 3 Fe at 1.93–2.18 Å, 1 Ca at 2.30 Å
O ×2 at 0.1758 0.0000 0.0604; neighbours 4 Fe at 2.09–2.17 Å
O ×4 at 0.4474 0.7438 0.0587; neighbours 3 Fe at 1.92–2.10 Å, 1 Ca at 2.27 Å
O ×2 at 0.5726 0.5000 0.1860; neighbours 3 Fe at 1.99–2.07 Å, 1 Ca at 2.25 Å
Volume 82.7 Å³ per formula unit, formation energy -1417 kJ/mol

---

CaFe4O8
Space group P1 (No. 1), 13 atoms in the conventional cell
Cell: a = 2.992 Å, b = 6.504 Å, c = 7.260 Å, α = 87.75 °, β = 78.87 °, γ = 77.61 °
Ca ×1 at 0.5516 0.9471 0.9390; neighbours 7 O at 2.43–2.58 Å
Fe ×1 at 0.3599 0.4441 0.8286; neighbours 6 O at 1.92–2.06 Å
Fe ×1 at 0.8666 0.7725 0.5249; neighbours 6 O at 1.80–2.22 Å
Fe ×1 at 0.1722 0.1591 0.4831; neighbours 6 O at 1.77–1.98 Å
Fe ×1 at 0.6732 0.4861 0.1826; neighbours 6 O at 1.91–2.10 Å
O ×1 at 0.1973 0.3271 0.2856; neighbours 3 Fe at 1.77–1.95 Å
O ×1 at 0.5543 0.2788 0.6029; neighbours 3 Fe at 1.87–1.92 Å
O ×1 at 0.4945 0.6615 0.4013; neighbours 3 Fe at 1.83–1.92 Å
O ×1 at 0.8249 0.6131 0.7333; neighbours 3 Fe at 1.80–1.96 Å, 1 Ca at 2.58 Å
O ×1 at 0.8814 0.2749 0.9555; neighbours 3 Fe at 2.05–2.10 Å, 2 Ca at 2.55–2.58 Å
O ×1 at 0.1673 0.9447 0.6660; neighbours 3 Fe at 1.89–2.22 Å, 2 Ca at 2.43–2.48 Å
O ×1 at 0.1570 0.6539 0.0488; neighbours 3 Fe at 2.06 Å, 2 Ca at 2.48–2.55 Å
O ×1 at 0.8054 0.0067 0.3682; neighbours 3 Fe at 1.86–1.98 Å
Volume 135.4 Å³ per formula unit, formation energy -2145 kJ/mol

---

Relaxed crystal structures (±0.03 eV per atom)

CaFe2O4
Space group P4/mmm (No. 123), 7 atoms in the conventional cell
Cell: a = 5.203 Å, c = 3.346 Å
Ca ×1 at 0.5000 0.5000 0.5000; neighbours 8 O at 2.43 Å
Fe ×2 at 0.5000 0.0000 0.0000; neighbours 4 O at 1.84 Å
O ×4 at 0.7403 0.7403 0.0000; neighbours 2 Fe at 1.84 Å, 2 Ca at 2.43 Å
Volume 90.6 Å³ per formula unit, formation energy -11.95 eV per formula unit

---

Ca2Fe2O5
Space group Pbam (No. 55), 18 atoms in the conventional cell
Cell: a = 5.358 Å, b = 9.993 Å, c = 3.954 Å
Ca ×4 at 0.2179 0.3811 0.0000; neighbours 8 O at 2.34–2.71 Å
Fe ×4 at 0.2459 0.1378 0.5000; neighbours 5 O at 1.88–1.99 Å
O ×2 at 0.5000 0.0000 0.5000; neighbours 2 Fe at 1.94 Å, 4 Ca at 2.59 Å
O ×4 at 0.0970 0.8057 0.5000; neighbours 2 Fe at 1.88–1.92 Å, 2 Ca at 2.34 Å
O ×4 at 0.2770 0.6179 0.0000; neighbours 2 Fe at 1.99 Å, 4 Ca at 2.39–2.71 Å
Volume 105.9 Å³ per formula unit, formation energy -21.75 eV per formula unit

---

Ca2Fe2O5
Space group Pnma (No. 62), 36 atoms in the conventional cell
Cell: a = 5.405 Å, b = 14.697 Å, c = 5.566 Å
Ca ×8 at 0.0251 0.6082 0.4783; neighbours 8 O at 2.31–3.04 Å
Fe ×4 at 0.0000 0.0000 0.0000; neighbours 6 O at 1.96–2.11 Å
Fe ×4 at 0.5531 0.7500 0.5641; neighbours 4 O at 1.84–1.92 Å
O ×4 at 0.0979 0.2500 0.3746; neighbours 2 Fe at 1.91 Å, 2 Ca at 2.34 Å
O ×8 at 0.4715 0.8593 0.4252; neighbours 2 Fe at 1.84–2.11 Å, 3 Ca at 2.31–3.04 Å
O ×8 at 0.2321 0.0169 0.2680; neighbours 2 Fe at 1.96 Å, 4 Ca at 2.39–2.79 Å
Volume 110.5 Å³ per formula unit, formation energy -22.15 eV per formula unit

---

CaFeO2
Space group P-42_1m (No. 113), 8 atoms in the conventional cell
Cell: a = 5.489 Å, c = 3.373 Å
Ca ×2 at 0.0000 0.5000 0.4160; neighbours 6 O at 2.35–2.47 Å
Fe ×2 at 0.5000 0.5000 0.0000; neighbours 4 O at 1.99 Å
O ×4 at 0.2782 0.2218 0.1102; neighbours 2 Fe at 1.99 Å, 3 Ca at 2.35–2.47 Å
Volume 50.8 Å³ per formula unit, formation energy -9.30 eV per formula unit

---

CaFe4O9
Space group P2/c (No. 13), 28 atoms in the conventional cell
Cell: a = 8.325 Å, b = 4.872 Å, c = 11.745 Å, β = 134.81 °
Ca ×2 at 0.5000 0.8490 0.7500; neighbours 8 O at 2.37–2.56 Å
Fe ×4 at 0.3035 0.3860 0.8414; neighbours 5 O at 1.65–2.09 Å
Fe ×4 at 0.1236 0.6223 0.9633; neighbours 5 O at 1.65–2.04 Å
O ×2 at 0.0000 0.5532 0.7500; neighbours 4 Fe at 1.95–2.09 Å
O ×4 at 0.8203 0.9525 0.4987; neighbours 1 Fe at 1.65 Å, 1 Ca at 2.37 Å
O ×4 at 0.6743 0.9461 0.1739; neighbours 1 Fe at 1.65 Å, 1 Ca at 2.39 Å
O ×4 at 0.8076 0.4994 0.8539; neighbours 3 Fe at 1.85–2.04 Å, 1 Ca at 2.56 Å
O ×4 at 0.3942 0.5633 0.5393; neighbours 3 Fe at 1.89–2.02 Å, 1 Ca at 2.40 Å
Volume 169.0 Å³ per formula unit, formation energy -19.78 eV per formula unit

---

CaFe2O4
Space group Imma (No. 74), 28 atoms in the conventional cell
Cell: a = 6.136 Å, b = 6.141 Å, c = 8.682 Å
Ca ×4 at 0.7500 0.2500 0.2500; neighbours 6 O at 2.23–2.26 Å
Fe ×4 at 0.5000 0.7500 0.3629; neighbours 4 O at 1.87–1.97 Å
Fe ×4 at 0.0000 0.5000 0.5000; neighbours 6 O at 1.98–2.11 Å
O ×8 at 0.0000 0.5128 0.2718; neighbours 2 Fe at 1.87–1.98 Å, 2 Ca at 2.23 Å
O ×8 at 0.7652 0.2500 0.5102; neighbours 3 Fe at 1.97–2.11 Å, 1 Ca at 2.26 Å
Volume 81.8 Å³ per formula unit, formation energy -14.57 eV per formula unit